# Crystal structures (computed, from a machine-learned potential, ±3 kJ/mol per atom)

Li4Mn3Fe2SnP6O24
Space group P1 (No. 1), 40 atoms in the conventional cell
Cell: a = 8.188 Å, b = 8.479 Å, c = 8.590 Å, α = 60.67 °, β = 89.68 °, γ = 63.19 °
Li ×1 at 0.2340 0.8985 0.3699; neighbours 5 O at 1.98–2.19 Å
Li ×1 at 0.8040 0.1424 0.5988; neighbours 4 O at 1.93–2.11 Å
Li ×1 at 0.7561 0.5216 0.8937; neighbours 4 O at 1.92–1.96 Å
Li ×1 at 0.7989 0.8196 0.2853; neighbours 4 O at 1.91–2.28 Å
Mn ×1 at 0.4787 0.6949 0.1519; neighbours 6 O at 2.07–2.44 Å
Mn ×1 at 0.0291 0.3422 0.3080; neighbours 5 O at 2.05–2.33 Å
Mn ×1 at 0.9873 0.6637 0.6779; neighbours 6 O at 2.05–2.67 Å
Fe ×1 at 0.0833 0.8545 0.0429; neighbours 5 O at 2.01–2.28 Å
Fe ×1 at 0.4888 0.0184 0.4924; neighbours 6 O at 2.03–2.46 Å
Sn ×1 at 0.5434 0.2881 0.8600; neighbours 6 O at 2.00–2.11 Å
P ×1 at 0.7810 0.8149 0.9572; neighbours 4 O at 1.52–1.58 Å
P ×1 at 0.7435 0.2158 0.2393; neighbours 4 O at 1.52–1.58 Å
P ×1 at 0.6892 0.5595 0.5353; neighbours 4 O at 1.51–1.57 Å
P ×1 at 0.2755 0.4613 0.4569; neighbours 4 O at 1.53 Å
P ×1 at 0.2510 0.7882 0.7511; neighbours 4 O at 1.52–1.56 Å
P ×1 at 0.2121 0.1915 0.0431; neighbours 4 O at 1.52–1.54 Å
O ×1 at 0.8323 0.4005 0.4946; neighbours 1 P at 1.53 Å, 1 Li at 2.04 Å, 1 Mn at 2.33 Å
O ×1 at 0.9910 0.6488 0.0704; neighbours 1 P at 1.54 Å, 1 Fe at 2.11 Å, 1 Mn at 2.26 Å
O ×1 at 0.3033 0.5731 0.2650; neighbours 1 P at 1.53 Å, 1 Fe at 2.07 Å, 1 Mn at 2.10 Å
O ×1 at 0.9536 0.1327 0.3081; neighbours 1 P at 1.52 Å, 1 Li at 2.09 Å, 1 Mn at 2.13 Å
O ×1 at 0.4580 0.3514 0.6080; neighbours 1 P at 1.54 Å, 1 Sn at 2.00 Å
O ×1 at 0.2494 0.2831 0.4810; neighbours 1 P at 1.54 Å, 1 Mn at 2.05 Å, 1 Fe at 2.17 Å
O ×1 at 0.2825 0.8297 0.8981; neighbours 1 P at 1.52 Å, 1 Fe at 2.04 Å, 1 Mn at 2.14 Å
O ×1 at 0.3348 0.8763 0.5946; neighbours 1 P at 1.52 Å, 1 Li at 1.99 Å, 1 Fe at 2.03 Å
O ×1 at 0.6718 0.7960 0.1022; neighbours 1 P at 1.52 Å, 1 Li at 2.03 Å, 1 Mn at 2.07 Å
O ×1 at 0.2713 0.1705 0.2248; neighbours 1 P at 1.54 Å, 1 Li at 2.19 Å, 1 Mn at 2.23 Å, 1 Fe at 2.28 Å
O ×1 at 0.7772 0.0302 0.8720; neighbours 1 P at 1.58 Å, 1 Li at 2.11 Å, 1 Sn at 2.11 Å, 1 Fe at 2.28 Å
O ×1 at 0.6477 0.4539 0.1056; neighbours 1 P at 1.52 Å, 1 Li at 1.96 Å, 1 Mn at 2.12 Å
O ×1 at 0.3349 0.5486 0.8357; neighbours 1 P at 1.56 Å, 1 Sn at 2.00 Å, 1 Mn at 2.67 Å
O ×1 at 0.1853 0.0047 0.0945; neighbours 1 P at 1.54 Å, 1 Fe at 2.01 Å, 1 Li at 2.04 Å, 1 Mn at 2.44 Å
O ×1 at 0.7141 0.8020 0.8018; neighbours 1 P at 1.52 Å, 1 Li at 1.95 Å, 1 Fe at 2.46 Å, 1 Mn at 2.52 Å
O ×1 at 0.3685 0.1769 0.9415; neighbours 1 P at 1.54 Å, 1 Sn at 2.00 Å
O ×1 at 0.6620 0.1417 0.4049; neighbours 1 P at 1.53 Å, 1 Li at 2.04 Å, 1 Fe at 2.06 Å
O ×1 at 0.7163 0.1248 0.1256; neighbours 1 P at 1.58 Å, 1 Li at 2.00 Å, 1 Sn at 2.07 Å
O ×1 at 0.7427 0.7206 0.5193; neighbours 1 P at 1.56 Å, 1 Li at 1.91 Å, 1 Mn at 2.15 Å, 1 Fe at 2.33 Å
O ×1 at 0.4950 0.6899 0.4005; neighbours 1 P at 1.51 Å, 1 Li at 1.98 Å, 1 Mn at 2.12 Å
O ×1 at 0.0374 0.8802 0.6824; neighbours 1 P at 1.53 Å, 1 Li at 1.93 Å, 1 Mn at 2.07 Å
O ×1 at 0.6875 0.4395 0.7438; neighbours 1 P at 1.57 Å, 1 Li at 1.92 Å, 1 Sn at 2.03 Å
O ×1 at 0.0259 0.3985 0.9161; neighbours 1 P at 1.52 Å, 1 Li at 1.93 Å, 1 Mn at 2.05 Å
O ×1 at 0.1018 0.6281 0.4691; neighbours 1 P at 1.54 Å, 1 Mn at 2.11 Å, 1 Li at 2.28 Å
Volume 445.9 Å³ per formula unit, formation energy -9234 kJ/mol

Li4Mn2Fe3WP6O24
Space group P1 (No. 1), 40 atoms in the conventional cell
Cell: a = 8.223 Å, b = 8.427 Å, c = 8.551 Å, α = 118.98 °, β = 91.25 °, γ = 115.88 °
Li ×1 at 0.7583 0.8954 0.6351; neighbours 5 O at 1.93–2.21 Å
Li ×1 at 0.1862 0.1346 0.3978; neighbours 4 O at 1.91–2.16 Å
Li ×1 at 0.2416 0.5233 0.1088; neighbours 4 O at 1.93–2.01 Å
Li ×1 at 0.2003 0.8232 0.7119; neighbours 4 O at 1.93–2.18 Å
Mn ×1 at 0.9231 0.8613 0.9775; neighbours 5 O at 2.06–2.27 Å
Mn ×1 at 0.5057 0.0136 0.4930; neighbours 6 O at 2.12–2.44 Å
Fe ×1 at 0.9612 0.3308 0.6894; neighbours 5 O at 1.98–2.42 Å
Fe ×1 at 0.5212 0.6942 0.8457; neighbours 6 O at 2.04–2.45 Å
Fe ×1 at 0.9863 0.6423 0.3231; neighbours 5 O at 1.98–2.47 Å
P ×1 at 0.7321 0.4746 0.5514; neighbours 4 O at 1.52–1.54 Å
P ×1 at 0.7484 0.7806 0.2489; neighbours 4 O at 1.51–1.55 Å
P ×1 at 0.7868 0.1938 0.9599; neighbours 4 O at 1.53–1.55 Å
P ×1 at 0.2304 0.8099 0.0359; neighbours 4 O at 1.51–1.60 Å
P ×1 at 0.2589 0.2268 0.7592; neighbours 4 O at 1.52–1.58 Å
P ×1 at 0.2999 0.5509 0.4605; neighbours 4 O at 1.52–1.57 Å
W ×1 at 0.4521 0.2799 0.1350; neighbours 6 O at 1.97–2.13 Å
O ×1 at 0.9634 0.8678 0.3071; neighbours 1 P at 1.54 Å, 1 Li at 1.91 Å, 1 Fe at 2.06 Å
O ×1 at 0.9722 0.4004 0.0934; neighbours 1 P at 1.53 Å, 1 Li at 1.96 Å, 1 Fe at 1.98 Å
O ×1 at 0.9059 0.6451 0.5459; neighbours 1 P at 1.54 Å, 1 Fe at 2.02 Å, 1 Li at 2.18 Å
O ×1 at 0.7030 0.5833 0.7416; neighbours 1 P at 1.52 Å, 1 Fe at 2.09 Å, 1 Mn at 2.10 Å
O ×1 at 0.5559 0.3696 0.3935; neighbours 1 P at 1.53 Å, 1 W at 1.98 Å
O ×1 at 0.7574 0.2934 0.5230; neighbours 1 P at 1.53 Å, 1 Fe at 1.98 Å, 1 Mn at 2.24 Å
O ×1 at 0.7082 0.8211 0.1013; neighbours 1 P at 1.52 Å, 1 Mn at 2.06 Å, 1 Fe at 2.11 Å
O ×1 at 0.6762 0.8762 0.4107; neighbours 1 P at 1.51 Å, 1 Li at 1.93 Å, 1 Mn at 2.12 Å
O ×1 at 0.3365 0.8022 0.8922; neighbours 1 P at 1.51 Å, 1 Li at 2.01 Å, 1 Fe at 2.04 Å
O ×1 at 0.7271 0.1738 0.7771; neighbours 1 P at 1.53 Å, 1 Fe at 2.20 Å, 1 Li at 2.20 Å, 1 Mn at 2.35 Å
O ×1 at 0.2208 0.0200 0.1214; neighbours 1 P at 1.60 Å, 1 W at 2.13 Å, 1 Li at 2.16 Å, 1 Mn at 2.17 Å
O ×1 at 0.3547 0.4648 0.8954; neighbours 1 P at 1.52 Å, 1 Li at 2.01 Å, 1 Fe at 2.07 Å
O ×1 at 0.6695 0.5437 0.1693; neighbours 1 P at 1.55 Å, 1 W at 2.02 Å, 1 Fe at 2.47 Å
O ×1 at 0.8114 0.0054 0.9079; neighbours 1 P at 1.54 Å, 1 Li at 2.00 Å, 1 Mn at 2.08 Å, 1 Fe at 2.45 Å
O ×1 at 0.3144 0.8111 0.1962; neighbours 1 P at 1.51 Å, 1 Li at 1.94 Å, 1 Mn at 2.26 Å
O ×1 at 0.6309 0.1809 0.0590; neighbours 1 P at 1.55 Å, 1 W at 1.97 Å
O ×1 at 0.3369 0.1530 0.5946; neighbours 1 P at 1.52 Å, 1 Li at 1.97 Å, 1 Mn at 2.13 Å
O ×1 at 0.2842 0.1324 0.8726; neighbours 1 P at 1.58 Å, 1 Li at 2.02 Å, 1 W at 2.04 Å
O ×1 at 0.2423 0.7084 0.4695; neighbours 1 P at 1.56 Å, 1 Li at 1.93 Å, 1 Fe at 2.12 Å, 1 Mn at 2.44 Å
O ×1 at 0.4928 0.6882 0.6041; neighbours 1 P at 1.52 Å, 1 Li at 2.02 Å, 1 Fe at 2.05 Å
O ×1 at 0.3137 0.4356 0.2562; neighbours 1 P at 1.57 Å, 1 Li at 1.93 Å, 1 W at 2.03 Å
O ×1 at 0.1588 0.3887 0.4948; neighbours 1 P at 1.52 Å, 1 Li at 2.01 Å, 1 Fe at 2.42 Å
O ×1 at 0.0237 0.6328 0.9251; neighbours 1 P at 1.54 Å, 1 Fe at 2.16 Å, 1 Mn at 2.27 Å
O ×1 at 0.0477 0.1439 0.6917; neighbours 1 P at 1.53 Å, 1 Fe at 2.00 Å, 1 Li at 2.21 Å
Volume 445.4 Å³ per formula unit, formation energy -9004 kJ/mol

Li4Mn2Fe3Sb3O16
Space group Cm (No. 8), 56 atoms in the conventional cell
Cell: a = 10.478 Å, b = 6.032 Å, c = 9.833 Å, β = 90.24 °
Li ×2 at 0.8365 0.5000 0.1335; neighbours 4 O at 1.91–2.34 Å
Li ×2 at 0.5117 0.5000 0.0087; neighbours 4 O at 1.75–2.05 Å
Li ×2 at 0.5037 0.5000 0.4945; neighbours 4 O at 1.81–1.91 Å
Li ×2 at 0.6759 0.0000 0.5973; neighbours 4 O at 1.97–2.09 Å
Mn ×2 at 0.8236 0.5000 0.4850; neighbours 6 O at 2.01–2.53 Å
Mn ×2 at 0.6549 0.0000 0.0184; neighbours 6 O at 2.11–2.37 Å
Fe ×2 at 0.6700 0.5000 0.7817; neighbours 6 O at 2.00–2.10 Å
Fe ×4 at 0.5814 0.7533 0.2855; neighbours 6 O at 1.98–2.07 Å
Sb ×4 at 0.9172 0.2525 0.7837; neighbours 6 O at 1.94–2.02 Å
Sb ×2 at 0.8285 0.0000 0.2842; neighbours 6 O at 1.98–2.00 Å
O ×4 at 0.9161 0.2289 0.3975; neighbours 1 Li at 1.91 Å, 1 Sb at 1.99 Å, 1 Fe at 2.06 Å, 1 Mn at 2.09 Å
O ×2 at 0.9894 0.5000 0.6726; neighbours 2 Sb at 2.00 Å, 1 Li at 2.09 Å, 1 Mn at 2.53 Å
O ×2 at 0.8401 0.5000 0.8955; neighbours 2 Sb at 2.02 Å, 1 Fe at 2.10 Å, 1 Li at 2.34 Å
O ×2 at 0.9969 0.0000 0.6788; neighbours 1 Li at 1.81 Å, 2 Sb at 2.02 Å, 1 Fe at 2.07 Å
O ×2 at 0.9927 0.0000 0.1850; neighbours 1 Li at 1.75 Å, 1 Sb at 1.98 Å, 2 Fe at 2.04 Å
O ×4 at 0.7633 0.2700 0.6738; neighbours 1 Sb at 1.94 Å, 1 Fe at 2.00 Å, 1 Li at 2.01 Å, 1 Mn at 2.40 Å
O ×2 at 0.8481 0.0000 0.8940; neighbours 2 Sb at 2.01 Å, 1 Li at 2.05 Å, 1 Mn at 2.37 Å
O ×2 at 0.6518 0.5000 0.3935; neighbours 1 Li at 1.85 Å, 2 Fe at 2.00 Å, 1 Mn at 2.01 Å
O ×4 at 0.7439 0.7751 0.1683; neighbours 1 Li at 1.95 Å, 1 Sb at 1.98 Å, 1 Fe at 2.06 Å, 1 Mn at 2.21 Å
O ×2 at 0.6704 0.0000 0.3973; neighbours 1 Li at 1.97 Å, 1 Sb at 2.00 Å, 2 Fe at 2.07 Å
O ×4 at 0.5744 0.7333 0.8909; neighbours 1 Li at 1.94 Å, 1 Sb at 1.96 Å, 1 Fe at 2.04 Å, 1 Mn at 2.21 Å
O ×2 at 0.5156 0.0000 0.1731; neighbours 1 Li at 1.91 Å, 2 Fe at 1.98 Å, 1 Mn at 2.11 Å
Volume 310.7 Å³ per formula unit, formation energy -5091 kJ/mol

Li4Mn3Fe3Sb2O16
Space group P1 (No. 1), 28 atoms in the conventional cell
Cell: a = 5.835 Å, b = 5.881 Å, c = 9.606 Å, α = 89.95 °, β = 89.57 °, γ = 60.82 °
Li ×1 at 0.6674 0.6740 0.9047; neighbours 4 O at 1.93–1.99 Å
Li ×1 at 0.0001 0.0079 0.9874; neighbours 4 O at 1.80–2.01 Å
Li ×1 at 0.9993 0.9920 0.4875; neighbours 4 O at 1.79–2.02 Å
Li ×1 at 0.3320 0.3260 0.4046; neighbours 4 O at 1.92–2.00 Å
Mn ×1 at 0.3404 0.8264 0.2114; neighbours 6 O at 1.88–2.20 Å
Mn ×1 at 0.1762 0.6608 0.7129; neighbours 6 O at 1.90–2.20 Å
Mn ×1 at 0.1639 0.1758 0.7123; neighbours 6 O at 1.89–2.19 Å
Fe ×1 at 0.8271 0.8324 0.2138; neighbours 6 O at 1.95–2.08 Å
Fe ×1 at 0.8318 0.3396 0.2138; neighbours 6 O at 1.96–2.07 Å
Fe ×1 at 0.6601 0.1645 0.7142; neighbours 6 O at 1.97–2.07 Å
Sb ×1 at 0.6667 0.6573 0.4861; neighbours 6 O at 1.96–2.05 Å
Sb ×1 at 0.3346 0.3423 0.9864; neighbours 6 O at 1.95–2.05 Å
O ×1 at 0.8120 0.8421 0.5915; neighbours 1 Sb at 1.96 Å, 1 Li at 1.97 Å, 1 Fe at 2.03 Å, 1 Mn at 2.20 Å
O ×1 at 0.9650 0.5225 0.3469; neighbours 1 Li at 1.96 Å, 1 Sb at 2.02 Å, 2 Fe at 2.05 Å
O ×1 at 0.6584 0.6701 0.1092; neighbours 1 Mn at 1.89 Å, 2 Fe at 1.95–1.98 Å, 1 Li at 1.97 Å
O ×1 at 0.0107 0.9956 0.3009; neighbours 1 Li at 1.79 Å, 1 Mn at 1.88 Å, 2 Fe at 1.95 Å
O ×1 at 0.0107 0.9942 0.7998; neighbours 1 Li at 1.80 Å, 2 Mn at 1.89 Å, 1 Fe at 1.97 Å
O ×1 at 0.8409 0.3282 0.5968; neighbours 1 Mn at 1.99 Å, 1 Sb at 2.00 Å, 1 Li at 2.02 Å, 1 Fe at 2.07 Å
O ×1 at 0.5110 0.9542 0.3449; neighbours 1 Mn at 1.99 Å, 1 Li at 1.99 Å, 1 Fe at 2.04 Å, 1 Sb at 2.05 Å
O ×1 at 0.5346 0.4914 0.3523; neighbours 1 Li at 1.92 Å, 1 Sb at 1.99 Å, 1 Fe at 2.01 Å, 1 Mn at 2.20 Å
O ×1 at 0.6627 0.1658 0.0966; neighbours 1 Sb at 1.99 Å, 1 Li at 2.01 Å, 2 Fe at 2.05–2.07 Å
O ×1 at 0.3325 0.8148 0.5908; neighbours 2 Mn at 1.95–2.19 Å, 1 Sb at 1.97 Å, 1 Li at 1.98 Å
O ×1 at 0.5123 0.4632 0.8517; neighbours 1 Li at 1.93 Å, 1 Sb at 1.99 Å, 1 Fe at 2.02 Å, 1 Mn at 2.19 Å
O ×1 at 0.4650 0.0443 0.8445; neighbours 1 Li at 1.99 Å, 1 Mn at 2.00 Å, 1 Fe at 2.03 Å, 1 Sb at 2.05 Å
O ×1 at 0.3231 0.3395 0.6123; neighbours 2 Mn at 1.89–1.91 Å, 1 Fe at 1.98 Å, 1 Li at 2.00 Å
O ×1 at 0.1713 0.6736 0.0952; neighbours 1 Mn at 1.98 Å, 1 Sb at 1.99 Å, 1 Li at 2.01 Å, 1 Fe at 2.08 Å
O ×1 at 0.0380 0.5119 0.8493; neighbours 2 Mn at 1.95–2.18 Å, 1 Li at 1.96 Å, 1 Sb at 2.02 Å
O ×1 at 0.1557 0.1878 0.0900; neighbours 1 Sb at 1.95 Å, 1 Li at 1.97 Å, 1 Fe at 2.03 Å, 1 Mn at 2.20 Å
Volume 287.8 Å³ per formula unit, formation energy -5333 kJ/mol

Li4Mn3Fe2Sb3O16
Space group P1 (No. 1), 28 atoms in the conventional cell
Cell: a = 5.984 Å, b = 6.153 Å, c = 9.608 Å, α = 92.57 °, β = 90.51 °, γ = 118.84 °
Li ×1 at 0.6587 0.3318 0.8876; neighbours 4 O at 1.97–2.09 Å
Li ×1 at 0.9828 0.9621 0.9835; neighbours 4 O at 1.78–2.05 Å
Li ×1 at 0.0078 0.0041 0.5028; neighbours 4 O at 1.77–1.98 Å
Li ×1 at 0.3139 0.6331 0.4028; neighbours 4 O at 1.96–2.22 Å
Mn ×1 at 0.8220 0.6477 0.2134; neighbours 6 O at 2.12–2.19 Å
Mn ×1 at 0.6706 0.8514 0.7087; neighbours 6 O at 2.09–2.25 Å
Mn ×1 at 0.1737 0.8416 0.7097; neighbours 6 O at 1.92–2.29 Å
Fe ×1 at 0.6905 0.3656 0.5061; neighbours 6 O at 1.89–2.43 Å
Fe ×1 at 0.3539 0.7199 0.9715; neighbours 5 O at 1.91–2.04 Å
Sb ×1 at 0.8238 0.1542 0.2159; neighbours 6 O at 1.93–2.02 Å
Sb ×1 at 0.3295 0.1547 0.2181; neighbours 6 O at 1.94–2.01 Å
Sb ×1 at 0.1820 0.3552 0.7181; neighbours 6 O at 1.98–2.01 Å
O ×1 at 0.8592 0.1927 0.5983; neighbours 1 Li at 1.97 Å, 1 Fe at 2.01 Å, 1 Sb at 2.01 Å, 1 Mn at 2.18 Å
O ×1 at 0.5117 0.0188 0.3331; neighbours 2 Sb at 2.01 Å, 1 Li at 2.22 Å, 1 Fe at 2.43 Å
O ×1 at 0.6424 0.2919 0.1029; neighbours 2 Sb at 2.01 Å, 1 Li at 2.09 Å, 1 Mn at 2.14 Å
O ×1 at 0.0020 0.0034 0.3186; neighbours 1 Li at 1.77 Å, 2 Sb at 2.00 Å, 1 Mn at 2.12 Å
O ×1 at 0.0351 0.0312 0.8048; neighbours 1 Li at 1.78 Å, 2 Mn at 1.93–2.09 Å, 1 Sb at 1.98 Å
O ×1 at 0.3472 0.2037 0.5965; neighbours 1 Li at 1.98 Å, 1 Sb at 2.01 Å, 1 Fe at 2.03 Å, 1 Mn at 2.29 Å
O ×1 at 0.9539 0.4478 0.3408; neighbours 1 Sb at 1.93 Å, 1 Li at 1.96 Å, 1 Fe at 2.15 Å, 1 Mn at 2.16 Å
O ×1 at 0.4967 0.4507 0.3420; neighbours 1 Sb at 1.94 Å, 1 Li at 1.98 Å, 1 Mn at 2.16 Å, 1 Fe at 2.18 Å
O ×1 at 0.1409 0.2843 0.1071; neighbours 2 Sb at 1.99 Å, 1 Li at 2.05 Å
O ×1 at 0.8658 0.6912 0.5904; neighbours 1 Fe at 1.89 Å, 1 Li at 1.93 Å, 2 Mn at 1.95–2.16 Å
O ×1 at 0.4841 0.5296 0.8470; neighbours 1 Sb at 1.98 Å, 1 Li at 2.00 Å, 1 Fe at 2.04 Å, 1 Mn at 2.25 Å
O ×1 at 0.0371 0.5111 0.8490; neighbours 1 Sb at 1.99 Å, 1 Fe at 2.03 Å, 1 Li at 2.03 Å, 1 Mn at 2.29 Å
O ×1 at 0.3107 0.6571 0.6075; neighbours 2 Mn at 1.93–2.09 Å, 1 Li at 1.97 Å, 1 Sb at 2.00 Å
O ×1 at 0.6735 0.8490 0.0943; neighbours 1 Sb at 1.96 Å, 1 Li at 1.98 Å, 1 Fe at 2.02 Å, 1 Mn at 2.19 Å
O ×1 at 0.4600 0.9715 0.8390; neighbours 1 Fe at 1.91 Å, 2 Mn at 1.92–2.13 Å, 1 Li at 1.97 Å
O ×1 at 0.1707 0.8451 0.0990; neighbours 1 Li at 1.96 Å, 1 Sb at 1.97 Å, 1 Fe at 2.01 Å, 1 Mn at 2.18 Å
Volume 309.4 Å³ per formula unit, formation energy -5168 kJ/mol

Li4Mn2Fe3Te3O16
Space group P1 (No. 1), 28 atoms in the conventional cell
Cell: a = 6.117 Å, b = 6.136 Å, c = 9.830 Å, α = 89.62 °, β = 88.94 °, γ = 60.79 °
Li ×1 at 0.3404 0.3459 0.1292; neighbours 4 O at 1.94–2.33 Å
Li ×1 at 0.0015 0.0056 0.0039; neighbours 4 O at 1.78–1.97 Å
Li ×1 at 0.0096 0.9941 0.4960; neighbours 4 O at 1.77–1.99 Å
Li ×1 at 0.6604 0.7055 0.6057; neighbours 4 O at 1.99–2.12 Å
Mn ×1 at 0.3025 0.3218 0.4892; neighbours 6 O at 2.04–2.66 Å
Mn ×1 at 0.6694 0.6397 0.0078; neighbours 6 O at 2.07–2.38 Å
Fe ×1 at 0.1530 0.1776 0.7829; neighbours 6 O at 2.00–2.20 Å
Fe ×1 at 0.3338 0.8288 0.2821; neighbours 6 O at 1.95–2.14 Å
Fe ×1 at 0.8267 0.3340 0.2856; neighbours 6 O at 1.96–2.15 Å
Te ×1 at 0.1645 0.6732 0.7881; neighbours 6 O at 1.88–2.03 Å
Te ×1 at 0.6442 0.1796 0.7761; neighbours 5 O at 1.97–2.41 Å
Te ×1 at 0.8279 0.8284 0.2847; neighbours 6 O at 1.92–1.95 Å
O ×1 at 0.1307 0.6898 0.3920; neighbours 1 Li at 1.93 Å, 1 Te at 1.95 Å, 1 Fe at 2.10 Å, 1 Mn at 2.19 Å
O ×1 at 0.4859 0.4982 0.6757; neighbours 2 Te at 1.97–2.03 Å, 1 Li at 2.12 Å, 1 Mn at 2.66 Å
O ×1 at 0.3353 0.3556 0.8924; neighbours 2 Te at 1.99 Å, 1 Fe at 2.20 Å, 1 Li at 2.33 Å
O ×1 at 0.0570 0.9541 0.6736; neighbours 1 Li at 1.77 Å, 2 Te at 1.89–2.41 Å, 1 Fe at 2.05 Å
O ×1 at 0.9889 0.9864 0.1848; neighbours 1 Li at 1.78 Å, 1 Te at 1.94 Å, 2 Fe at 2.09–2.11 Å
O ×1 at 0.6897 0.1310 0.3951; neighbours 1 Te at 1.95 Å, 1 Li at 1.99 Å, 1 Fe at 2.09 Å, 1 Mn at 2.25 Å
O ×1 at 0.0293 0.5236 0.6730; neighbours 1 Te at 1.90 Å, 1 Li at 2.09 Å, 1 Fe at 2.16 Å, 1 Mn at 2.34 Å
O ×1 at 0.4560 0.0651 0.6551; neighbours 1 Li at 1.99 Å, 1 Te at 2.02 Å, 1 Fe at 2.04 Å, 1 Mn at 2.15 Å
O ×1 at 0.8949 0.7892 0.9141; neighbours 1 Te at 1.88 Å, 1 Li at 1.96 Å, 1 Mn at 2.18 Å
O ×1 at 0.1445 0.1500 0.3846; neighbours 1 Li at 1.88 Å, 2 Fe at 1.98–2.00 Å, 1 Mn at 2.04 Å
O ×1 at 0.5361 0.9652 0.1723; neighbours 1 Te at 1.93 Å, 1 Li at 2.08 Å, 1 Fe at 2.09 Å, 1 Mn at 2.38 Å
O ×1 at 0.9690 0.5290 0.1771; neighbours 1 Te at 1.92 Å, 1 Li at 2.03 Å, 1 Fe at 2.07 Å, 1 Mn at 2.34 Å
O ×1 at 0.6706 0.6791 0.3970; neighbours 1 Te at 1.95 Å, 1 Li at 2.06 Å, 2 Fe at 2.14 Å
O ×1 at 0.3140 0.8231 0.8954; neighbours 1 Te at 1.91 Å, 1 Li at 1.97 Å, 1 Fe at 2.20 Å, 1 Mn at 2.21 Å
O ×1 at 0.5220 0.5186 0.1795; neighbours 1 Li at 1.94 Å, 2 Fe at 1.95 Å, 1 Mn at 2.19 Å
O ×1 at 0.8417 0.3079 0.8989; neighbours 1 Li at 1.92 Å, 1 Fe at 2.00 Å, 1 Mn at 2.07 Å, 1 Te at 2.13 Å
Volume 322.0 Å³ per formula unit, formation energy -4453 kJ/mol

Li4Mn2Fe3Ti3O16
Space group Cm (No. 8), 56 atoms in the conventional cell
Cell: a = 10.206 Å, b = 5.812 Å, c = 9.387 Å, β = 92.20 °
Li ×2 at 0.3296 0.0000 0.1076; neighbours 4 O at 1.88–2.01 Å
Li ×2 at 0.0162 0.0000 0.0122; neighbours 4 O at 1.77–2.02 Å
Li ×2 at 0.0013 0.0000 0.5013; neighbours 4 O at 1.73–1.96 Å
Li ×2 at 0.1681 0.5000 0.6010; neighbours 4 O at 1.89–2.00 Å
Ti ×4 at 0.4206 0.7503 0.7846; neighbours 6 O at 1.92–2.00 Å
Ti ×2 at 0.3209 0.5000 0.2841; neighbours 6 O at 1.91–2.05 Å
Mn ×2 at 0.3294 0.0000 0.5129; neighbours 6 O at 1.89–2.00 Å
Mn ×2 at 0.1618 0.5000 0.0173; neighbours 6 O at 1.94–2.29 Å
Fe ×2 at 0.1749 0.0000 0.7854; neighbours 6 O at 1.96–2.03 Å
Fe ×4 at 0.0748 0.2608 0.2910; neighbours 6 O at 1.93–2.12 Å
O ×4 at 0.4074 0.7535 0.4060; neighbours 1 Mn at 1.94 Å, 1 Li at 1.96 Å, 1 Ti at 2.05 Å, 1 Fe at 2.06 Å
O ×2 at 0.4802 0.0000 0.6555; neighbours 1 Mn at 2.00 Å, 2 Ti at 2.00 Å, 1 Li at 2.00 Å
O ×2 at 0.3464 0.0000 0.8945; neighbours 2 Ti at 1.95 Å, 1 Fe at 1.99 Å, 1 Li at 2.01 Å
O ×2 at 0.0022 0.0000 0.6855; neighbours 1 Li at 1.73 Å, 2 Ti at 1.93 Å, 1 Fe at 1.96 Å
O ×2 at 0.4891 0.5000 0.1976; neighbours 1 Li at 1.77 Å, 1 Ti at 1.93 Å, 2 Fe at 1.94 Å
O ×4 at 0.2667 0.7803 0.6534; neighbours 1 Mn at 1.96 Å, 1 Ti at 1.97 Å, 1 Li at 1.97 Å, 1 Fe at 2.03 Å
O ×2 at 0.3487 0.5000 0.8898; neighbours 2 Ti at 1.92 Å, 1 Li at 2.02 Å, 1 Mn at 2.29 Å
O ×2 at 0.1679 0.0000 0.4080; neighbours 1 Mn at 1.89 Å, 1 Li at 1.94 Å, 2 Fe at 2.08 Å
O ×4 at 0.2358 0.2830 0.1554; neighbours 1 Ti at 1.93 Å, 1 Mn at 1.94 Å, 1 Li at 1.96 Å, 1 Fe at 2.12 Å
O ×2 at 0.1715 0.5000 0.4002; neighbours 1 Li at 1.89 Å, 1 Ti at 1.91 Å, 2 Fe at 1.97 Å
O ×4 at 0.0865 0.2520 0.8968; neighbours 1 Ti at 1.96 Å, 1 Mn at 1.97 Å, 1 Li at 1.97 Å, 1 Fe at 2.03 Å
O ×2 at 0.0086 0.5000 0.1649; neighbours 1 Li at 1.88 Å, 2 Fe at 1.93 Å, 1 Mn at 2.13 Å
Volume 278.2 Å³ per formula unit, formation energy -6421 kJ/mol

Li4Mn3Fe4Ti2O18
Space group Pbam (No. 55), 62 atoms in the conventional cell
Cell: a = 8.443 Å, b = 26.703 Å, c = 2.881 Å
Li ×4 at 0.7415 0.4505 0.5000; neighbours 5 O at 2.04–2.28 Å
Li ×4 at 0.6720 0.7142 0.5000; neighbours 6 O at 2.06–2.44 Å
Ti ×4 at 0.5067 0.6157 0.5000; neighbours 6 O at 1.81–2.21 Å, 2 Ti at 2.88 Å
Mn ×2 at 0.5000 0.0000 0.5000; neighbours 6 O at 1.86–1.92 Å
Mn ×4 at 0.6462 0.2945 0.0000; neighbours 6 O at 1.82–1.93 Å
Fe ×4 at 0.5433 0.8095 0.5000; neighbours 6 O at 1.90–2.21 Å
Fe ×4 at 0.6259 0.0878 0.0000; neighbours 6 O at 1.92–2.16 Å
O ×4 at 0.5248 0.9306 0.5000; neighbours 1 Mn at 1.86 Å, 2 Fe at 1.98 Å, 1 Li at 2.04 Å
O ×4 at 0.5853 0.4204 0.0000; neighbours 2 Ti at 1.90 Å, 2 Li at 2.11 Å
O ×4 at 0.5498 0.6683 0.0000; neighbours 1 Mn at 1.93 Å, 2 Ti at 2.05 Å, 2 Li at 2.15 Å
O ×4 at 0.5566 0.1564 0.0000; neighbours 3 Fe at 1.90–1.92 Å
O ×4 at 0.5955 0.2513 0.5000; neighbours 2 Mn at 1.89 Å, 1 Fe at 2.00 Å, 2 Li at 2.20–2.44 Å
O ×4 at 0.6493 0.0072 0.0000; neighbours 2 Mn at 1.92 Å, 1 Fe at 2.16 Å, 2 Li at 2.28 Å
O ×4 at 0.6547 0.7688 0.0000; neighbours 1 Mn at 1.82 Å, 2 Fe at 2.03 Å, 2 Li at 2.06 Å
O ×4 at 0.7101 0.3377 0.5000; neighbours 2 Mn at 1.92 Å, 1 Fe at 2.21 Å, 1 Ti at 2.21 Å
O ×4 at 0.7105 0.5945 0.5000; neighbours 1 Ti at 1.81 Å, 2 Fe at 2.00 Å
Volume 324.8 Å³ per formula unit, formation energy -6446 kJ/mol